# Relaxed crystal structures (calculated, machine-learned potential, ±0.03 eV/atom)

Ag14MgPb6O18
Space group P1 (No. 1), 39 atoms in the conventional cell
Cell: a = 8.551 Å, b = 8.689 Å, c = 8.807 Å, α = 72.85 °, β = 74.16 °, γ = 73.39 °
Mg ×1 at 0.4361 0.4737 0.0384
Ag ×1 at 0.3194 0.8426 0.8408
Ag ×1 at 0.1584 0.1709 0.6771
Ag ×1 at 0.1207 0.7023 0.1712
Ag ×1 at 0.8317 0.3278 0.8393
Ag ×1 at 0.0560 0.1021 0.0772
Ag ×1 at 0.2022 0.2552 0.2753
Ag ×1 at 0.4180 0.4228 0.4125
Ag ×1 at 0.5816 0.5988 0.5913
Ag ×1 at 0.7352 0.7470 0.7731
Ag ×1 at 0.9116 0.9045 0.9359
Ag ×1 at 0.4825 0.0030 0.5124
Ag ×1 at 0.8039 0.8334 0.3595
Ag ×1 at 0.6539 0.1583 0.1803
Ag ×1 at 0.9931 0.4976 0.5103
Pb ×1 at 0.1688 0.5028 0.8339
Pb ×1 at 0.1526 0.8338 0.5079
Pb ×1 at 0.4965 0.1723 0.8412
Pb ×1 at 0.4747 0.8430 0.1722
Pb ×1 at 0.8176 0.1641 0.5162
Pb ×1 at 0.8142 0.5045 0.1743
O ×1 at 0.1380 0.7721 0.7752
O ×1 at 0.1871 0.5622 0.5669
O ×1 at 0.5065 0.9051 0.9052
O ×1 at 0.2264 0.2354 0.8587
O ×1 at 0.2028 0.8775 0.2398
O ×1 at 0.1944 0.4838 0.0823
O ×1 at 0.0912 0.1017 0.4988
O ×1 at 0.4557 0.4397 0.8222
O ×1 at 0.4245 0.8179 0.4409
O ×1 at 0.9052 0.5152 0.8860
O ×1 at 0.5438 0.1899 0.5784
O ×1 at 0.8774 0.8942 0.5400
O ×1 at 0.5249 0.5713 0.1620
O ×1 at 0.7668 0.1373 0.7832
O ×1 at 0.7363 0.8003 0.1624
O ×1 at 0.7992 0.4249 0.4683
O ×1 at 0.4583 0.1245 0.1058
O ×1 at 0.8353 0.2104 0.2574
Volume 586.3 Å³ per formula unit, formation energy -0.612 eV/atom

---

AgInO2
Space group P6_3/mmc (No. 194), 8 atoms in the conventional cell
Cell: a = 3.266 Å, c = 12.532 Å
In ×2 at 0.0000 0.0000 0.0000
Ag ×2 at 0.6667 0.3333 0.7500
O ×4 at 0.3333 0.6667 0.4150
Volume 57.9 Å³ per formula unit, formation energy -1.285 eV/atom

---

AgN2I3O
Space group P2_1/c (No. 14), 28 atoms in the conventional cell
Cell: a = 3.103 Å, b = 21.566 Å, c = 11.922 Å, β = 90.09 °
Ag ×4 at 0.5027 0.1719 0.7406
I ×4 at 0.5019 0.2990 0.7271
I ×4 at 0.5016 0.0900 0.5611
I ×4 at 0.0038 0.1111 0.9190
N ×4 at 0.0015 0.2315 0.4879
N ×4 at 0.9979 0.4624 0.6887
O ×4 at 0.9980 0.4579 0.7842
Volume 199.5 Å³ per formula unit, formation energy 0.795 eV/atom

---

SbN2F5
Space group P-1 (No. 2), 16 atoms in the conventional cell
Cell: a = 5.651 Å, b = 7.015 Å, c = 7.724 Å, α = 107.80 °, β = 110.78 °, γ = 97.35 °
Sb ×2 at 0.3308 0.1504 0.9074
N ×2 at 0.7584 0.4313 0.5511
N ×2 at 0.2101 0.6961 0.3960
F ×2 at 0.3107 0.2032 0.6850
F ×2 at 0.0633 0.9093 0.7646
F ×2 at 0.8703 0.7035 0.9933
F ×2 at 0.5722 0.9630 0.8692
F ×2 at 0.3623 0.6435 0.9244
Volume 131.4 Å³ per formula unit, formation energy -1.745 eV/atom

---

BaMgCuYMnO5
Space group Imm2 (No. 44), 20 atoms in the conventional cell
Cell: a = 3.365 Å, b = 4.229 Å, c = 18.562 Å
Ba ×2 at 0.5000 0.5000 0.5115
Y ×2 at 0.0000 0.0000 0.8057
Mg ×2 at 0.5000 0.5000 0.7065
Mn ×2 at 0.0000 0.0000 0.6295
Cu ×2 at 0.5000 0.5000 0.9086
O ×2 at 0.0000 0.5000 0.6330
O ×2 at 0.5000 0.0000 0.7107
O ×2 at 0.5000 0.0000 0.8844
O ×2 at 0.0000 0.5000 0.7801
O ×2 at 0.0000 0.0000 0.5179
Volume 132.1 Å³ per formula unit, formation energy -2.590 eV/atom

---

Mn5Fe4O12
Space group P1 (No. 1), 42 atoms in the conventional cell
Cell: a = 6.036 Å, b = 6.053 Å, c = 13.270 Å, α = 103.05 °, β = 102.72 °, γ = 90.03 °
Mn ×1 at 0.5023 0.9994 0.0004
Mn ×1 at 0.0377 0.2955 0.0845
Mn ×1 at 0.1700 0.1694 0.3325
Mn ×1 at 0.8342 0.8255 0.1662
Mn ×1 at 0.7060 0.9587 0.4170
Mn ×1 at 0.2952 0.0425 0.5822
Mn ×1 at 0.6278 0.3696 0.2489
Mn ×1 at 0.3707 0.6261 0.7512
Mn ×1 at 0.8318 0.3325 0.6662
Mn ×1 at 0.9621 0.7067 0.9163
Fe ×1 at 0.4959 0.4979 0.0014
Fe ×1 at 0.3346 0.8350 0.1671
Fe ×1 at 0.4994 0.5071 0.5003
Fe ×1 at 0.1668 0.6680 0.3334
Fe ×1 at 0.9988 0.4988 0.4994
Fe ×1 at 0.1665 0.1658 0.8331
Fe ×1 at 0.8345 0.8328 0.6671
Fe ×1 at 0.6664 0.1670 0.8334
O ×1 at 0.1074 0.0763 0.1799
O ×1 at 0.2870 0.7658 0.0057
O ×1 at 0.0833 0.6200 0.1735
O ×1 at 0.7446 0.7345 0.0138
O ×1 at 0.5896 0.0452 0.1558
O ×1 at 0.0467 0.5677 0.6602
O ×1 at 0.5569 0.5947 0.1580
O ×1 at 0.3812 0.9244 0.3280
O ×1 at 0.2443 0.2694 0.4877
O ×1 at 0.5924 0.5978 0.6573
O ×1 at 0.7532 0.2804 0.5112
O ×1 at 0.0742 0.0686 0.6763
O ×1 at 0.2394 0.7212 0.4923
O ×1 at 0.4078 0.4433 0.3434
O ×1 at 0.9227 0.8953 0.3191
O ×1 at 0.7588 0.7277 0.5073
O ×1 at 0.6195 0.0952 0.6727
O ×1 at 0.4239 0.3928 0.8405
O ×1 at 0.9525 0.4103 0.3389
O ×1 at 0.4237 0.9463 0.8460
O ×1 at 0.2570 0.2613 0.9897
O ×1 at 0.9102 0.3865 0.8208
O ×1 at 0.7133 0.2368 0.9943
O ×1 at 0.9094 0.9402 0.8271
Volume 230.0 Å³ per formula unit, formation energy -1.922 eV/atom

* * *

# Relaxed crystal structure (±1.2 kcal/mol per atom)

### LiYbCu2P2
Space group P-3m1 (No. 164), 6 atoms in the conventional cell
Cell: a = 3.959 Å, c = 6.458 Å
Li ×1 at 0.0000 0.0000 0.5000; neighbours 6 Cu at 2.52 Å, 6 P at 2.77 Å, 2 Yb at 3.23 Å
Yb ×1 at 0.0000 0.0000 0.0000; neighbours 6 P at 2.82 Å, 6 Cu at 3.15 Å, 2 Li at 3.23 Å, 6 Yb at 3.96 Å
Cu ×2 at 0.6667 0.3333 0.6635; neighbours 4 P at 2.34–2.63 Å, 3 Li at 2.52 Å, 3 Cu at 3.11 Å, 3 Yb at 3.15 Å
P ×2 at 0.6667 0.3333 0.2568; neighbours 4 Cu at 2.34–2.63 Å, 3 Li at 2.77 Å, 3 Yb at 2.82 Å
Volume 87.7 Å³ per formula unit, formation energy -108 kcal/mol